Crystal structures (calculated, from a machine-learned potential, ±0.03 eV per atom)

### Na2NiS2O12
Space group P2_1/c (No. 14), 34 atoms in the conventional cell
Cell: a = 5.146 Å, b = 8.242 Å, c = 11.244 Å, β = 96.46 °
Na ×4 at 0.6752 0.0189 0.3808
Ni ×2 at 0.5000 0.0000 0.0000
S ×4 at 0.8523 0.2497 0.1260
O ×4 at 0.7610 0.1925 0.2356
O ×4 at 0.6603 0.8212 0.0888
O ×4 at 0.7085 0.3939 0.0786
O ×4 at 0.1327 0.2746 0.1349
O ×4 at 0.8070 0.1149 0.0302
O ×4 at 0.4604 0.4112 0.3440
Volume 236.9 Å³ per formula unit, formation energy -20.09 eV per formula unit

### MnAl2SiO5
Space group Ccce (No. 68), 144 atoms in the conventional cell, origin choice 2
Cell: a = 17.804 Å, b = 25.240 Å, c = 5.145 Å
Mn ×16 at 0.5724 0.9450 0.1810
Al ×16 at 0.4457 0.2864 0.0780
Al ×16 at 0.6862 0.0233 0.0881
Si ×16 at 0.3008 0.3547 0.9151
O ×16 at 0.3724 0.3170 0.9451
O ×16 at 0.6292 0.9828 0.8734
O ×16 at 0.2388 0.3440 0.1377
O ×16 at 0.3301 0.4156 0.9246
O ×16 at 0.0481 0.2863 0.9345
Volume 144.5 Å³ per formula unit, formation energy -23.09 eV per formula unit


Crystal structures (±0.05 eV/atom)

### TiMo2S4
Space group C2/m (No. 12), 14 atoms in the conventional cell
Cell: a = 13.010 Å, b = 3.193 Å, c = 5.963 Å, β = 113.43 °
Ti ×2 at 0.0000 0.0000 0.0000; neighbours 6 S at 2.46 Å
Mo ×4 at 0.7585 0.5000 0.3135; neighbours 6 S at 2.37–2.57 Å, 2 Mo at 2.82 Å
S ×4 at 0.6083 0.5000 0.4442; neighbours 3 Mo at 2.37 Å, 1 Ti at 2.46 Å
S ×4 at 0.8613 0.5000 0.0269; neighbours 2 Ti at 2.46 Å, 3 Mo at 2.55 Å
Volume 113.6 Å³ per formula unit, formation energy -1.030 eV/atom

---

### MgBiSnO4
Space group Cm (No. 8), 14 atoms in the conventional cell
Cell: a = 15.530 Å, b = 3.162 Å, c = 3.960 Å, β = 103.50 °
Mg ×2 at 0.1118 0.5000 0.6076; neighbours 6 O at 2.04–2.20 Å
Sn ×2 at 0.2367 0.0000 0.2219; neighbours 6 O at 2.01–2.10 Å
Bi ×2 at 0.9408 0.0000 0.0134; neighbours 3 O at 2.13–2.60 Å
O ×2 at 0.3257 0.5000 0.2992; neighbours 2 Sn at 2.08 Å, 1 Bi at 2.33 Å
O ×2 at 0.2132 0.0000 0.6998; neighbours 2 Sn at 2.01 Å, 2 Mg at 2.20 Å
O ×2 at 0.1450 0.5000 0.1371; neighbours 2 Mg at 2.04 Å, 2 Sn at 2.10 Å
O ×2 at 0.0257 0.0000 0.5210; neighbours 2 Mg at 2.05 Å, 2 Bi at 2.13–2.60 Å
Volume 94.5 Å³ per formula unit, formation energy -1.971 eV/atom

---

### OsS2Cl12
Space group R-3m (No. 166), 45 atoms in the conventional cell
Cell: a = 10.259 Å, c = 15.978 Å
Os ×3 at 0.3333 0.6667 0.6667; neighbours 6 Cl at 2.34 Å
S ×6 at 0.6667 0.3333 0.5596; neighbours 3 Cl at 2.00 Å
Cl ×18 at 0.7665 0.5330 0.0498; neighbours 1 S at 2.00 Å
Cl ×18 at 0.4407 0.5593 0.7513; neighbours 1 Os at 2.34 Å
Volume 485.4 Å³ per formula unit, formation energy -0.341 eV/atom

---

### ZnS
Space group P1 (No. 1), 100 atoms in the conventional cell
Cell: a = 12.299 Å, b = 13.206 Å, c = 13.370 Å, α = 87.88 °, β = 83.64 °, γ = 87.48 °
Zn: neighbours 1 to 5 S at 2.18–2.71 Å, 0 to 1 Zn at 2.37–2.43 Å
S: neighbours 2 to 5 Zn at 2.18–2.71 Å, 0 to 1 S at 2.08–2.12 Å
Volume 43.1 Å³ per formula unit, formation energy -0.604 eV/atom

---

### ZnFe2O4
Space group P3m1 (No. 156), 42 atoms in the conventional cell
Cell: a = 5.939 Å, c = 14.538 Å
Zn ×1 at 0.3333 0.6667 0.9550; neighbours 4 O at 1.95–2.00 Å
Zn ×1 at 0.6667 0.3333 0.9979; neighbours 6 O at 2.06–2.13 Å
Zn ×1 at 0.6667 0.3333 0.6242; neighbours 4 O at 1.96 Å
Zn ×1 at 0.0000 0.0000 0.2920; neighbours 4 O at 1.96 Å
Zn ×1 at 0.3333 0.6667 0.7105; neighbours 4 O at 1.98–1.99 Å
Zn ×1 at 0.6667 0.3333 0.3747; neighbours 4 O at 1.97–1.99 Å
Fe ×3 at 0.8314 0.1686 0.8337; neighbours 6 O at 1.98–2.08 Å
Fe ×3 at 0.6667 0.8334 0.5005; neighbours 6 O at 2.01 Å
Fe ×1 at 0.0000 0.0000 0.6674; neighbours 6 O at 2.00–2.02 Å
Fe ×1 at 0.3333 0.6667 0.3342; neighbours 6 O at 2.01 Å
Fe ×3 at 0.4992 0.5008 0.1666; neighbours 6 O at 2.01–2.03 Å
Fe ×1 at 0.0000 0.0000 0.0429; neighbours 4 O at 1.89 Å
O ×3 at 0.5110 0.4890 0.9089; neighbours 2 Zn at 1.95–2.06 Å, 2 Fe at 1.98 Å
O ×1 at 0.6667 0.3333 0.7589; neighbours 1 Zn at 1.96 Å, 3 Fe at 2.01 Å
O ×3 at 0.8475 0.1525 0.5795; neighbours 1 Zn at 1.97 Å, 3 Fe at 2.01–2.02 Å
O ×3 at 0.6974 0.8487 0.7539; neighbours 1 Zn at 1.98 Å, 3 Fe at 2.00–2.02 Å
O ×1 at 0.0000 0.0000 0.9127; neighbours 4 Fe at 1.89–2.08 Å
O ×1 at 0.0000 0.0000 0.4271; neighbours 1 Zn at 1.96 Å, 3 Fe at 2.02 Å
O ×3 at 0.1812 0.8188 0.2467; neighbours 1 Zn at 1.98 Å, 3 Fe at 2.01 Å
O ×3 at 0.0276 0.5138 0.4201; neighbours 1 Zn at 1.97 Å, 3 Fe at 2.01 Å
O ×1 at 0.3333 0.6667 0.5735; neighbours 1 Zn at 1.99 Å, 3 Fe at 2.02 Å
O ×1 at 0.3333 0.6667 0.0929; neighbours 1 Zn at 2.00 Å, 3 Fe at 2.01 Å
O ×3 at 0.3441 0.1721 0.0894; neighbours 3 Fe at 1.89–2.03 Å, 1 Zn at 2.13 Å
O ×1 at 0.6667 0.3333 0.2377; neighbours 1 Zn at 1.99 Å, 3 Fe at 2.01 Å
Volume 74.0 Å³ per formula unit, formation energy -1.758 eV/atom
Same arrangement of atoms: MgAl2O4, CaFe2O4

---

### SrPd
Space group Cmcm (No. 63), 8 atoms in the conventional cell
Cell: a = 4.184 Å, b = 11.251 Å, c = 4.504 Å
Sr ×4 at 0.0000 0.6390 0.2500; neighbours 7 Pd at 3.16–3.23 Å, 10 Sr at 3.85–4.50 Å
Pd ×4 at 0.0000 0.9262 0.2500; neighbours 2 Pd at 2.80 Å, 7 Sr at 3.16–3.23 Å
Volume 53.0 Å³ per formula unit, formation energy -0.560 eV/atom

---

### MgCr4O12
Space group C2 (No. 5), 34 atoms in the conventional cell
Cell: a = 9.971 Å, b = 8.974 Å, c = 5.573 Å, β = 108.25 °
Mg ×2 at 0.0000 0.0983 0.0000; neighbours 6 O at 2.05–2.12 Å
Cr ×4 at 0.7898 0.6154 0.5175; neighbours 4 O at 1.58–1.86 Å
Cr ×4 at 0.8019 0.4187 0.0315; neighbours 4 O at 1.61–1.69 Å
O ×4 at 0.6207 0.6110 0.3718; neighbours 1 Cr at 1.63 Å, 1 Mg at 2.05 Å
O ×4 at 0.8611 0.7746 0.5647; neighbours 1 Cr at 1.58 Å
O ×4 at 0.6326 0.4242 0.9519; neighbours 1 Cr at 1.61 Å, 1 Mg at 2.12 Å
O ×4 at 0.8566 0.4985 0.8053; neighbours 2 Cr at 1.68–1.86 Å
O ×4 at 0.8682 0.5110 0.3080; neighbours 2 Cr at 1.69–1.85 Å
O ×4 at 0.8555 0.2460 0.0676; neighbours 1 Cr at 1.63 Å, 1 Mg at 2.08 Å
Volume 236.8 Å³ per formula unit, formation energy -1.759 eV/atom

---

### YbCu3Ga2
Space group P6/mmm (No. 191), 6 atoms in the conventional cell
Cell: a = 5.245 Å, c = 4.001 Å
Yb ×1 at 0.0000 0.0000 0.0000; neighbours 6 Ga at 3.03 Å, 12 Cu at 3.30 Å, 2 Yb at 4.00 Å
Ga ×2 at 0.6667 0.3333 0.0000; neighbours 6 Cu at 2.51 Å, 3 Ga at 3.03 Å, 3 Yb at 3.03 Å
Cu ×3 at 0.0000 0.5000 0.5000; neighbours 4 Ga at 2.51 Å, 4 Cu at 2.62 Å, 4 Yb at 3.30 Å
Volume 95.3 Å³ per formula unit, formation energy -0.304 eV/atom
Same arrangement of atoms: SmMn2Ni3, LaRh3Ni2, CePt2Al3, CeNi2Al3